Lowest-energy products of mixtures of solids, 0 K (computed)

La2S3 + Cs2S -> 2 CsLaS2   -105 ± 18 kJ/mol
NdBr3 + YbBr3: no products of lower energy found
ScBr3 + EuBr2: no products of lower energy found
PrBr3 + OsBr4: no products of lower energy found
HgCl2 + IrCl3: no products of lower energy found
CdS + Fe: no products of lower energy found

---

SrCl2 + Ni: no products of lower energy found
HgCl2 + YCl3: no products of lower energy found
SnO2 + Ga2O3: no products of lower energy found
Sb2Te3 + HfTe2: no products of lower energy found
LiI + Zr: no products of lower energy found
ZrF4 + EuF2 -> EuZrF6   -33 ± 6 kJ/mol
TbI3 + NaI: no products of lower energy found
3 ThS2 + 4 Y -> Th + 2 ThS + 4 YS   -548 ± 110 kJ/mol
Lu2O3 + IrO2: no products of lower energy found
SbF3 + Ce -> Sb + CeF3   -777 ± 10 kJ/mol

---

2 PaBr5 + Cd -> CdBr2 + 2 PaBr4   -1.57 ± 0.3 eV
ZrSe2 + RuSe2: no products of lower energy found
GaCl3 + PmCl3: no products of lower energy found
MnBr2 + SrBr2: no products of lower energy found
ZnS + OsS2: no products of lower energy found
CsCl + Ce: no products of lower energy found
Pr2Te3 + TiTe2: no products of lower energy found
MoF6 + RuF4: no products of lower energy found